Relaxed crystal structures (calculated, ±0.03 eV/atom)

TmTiClO3
Space group C2/m (No. 12), 24 atoms in the conventional cell
Cell: a = 9.697 Å, b = 3.860 Å, c = 9.649 Å, β = 106.79 °
Tm ×4; neighbours 4 O at 2.14–2.44 Å, 4 Cl at 2.76–3.11 Å
Ti ×4; neighbours 6 O at 1.83–2.11 Å
Cl ×4; neighbours 4 Tm at 2.76–3.11 Å
O ×4; neighbours 1 Ti at 1.86 Å, 2 Tm at 2.14 Å
O ×4; neighbours 3 Ti at 1.99–2.11 Å, 1 Tm at 2.44 Å
O ×4; neighbours 2 Ti at 1.83–2.05 Å, 1 Tm at 2.16 Å
Volume 86.4 Å³ per formula unit, formation energy -3.399 eV/atom

TlW2Cl6O2
Space group C2/m (No. 12), 22 atoms in the conventional cell
Cell: a = 12.662 Å, b = 3.767 Å, c = 10.411 Å, β = 107.19 °
Tl ×2; neighbours 8 Cl at 3.18–3.27 Å
W ×4; neighbours 2 O at 1.88 Å, 4 Cl at 2.39 Å, 1 W at 2.84 Å
Cl ×4; neighbours 2 W at 2.39 Å
Cl ×4; neighbours 1 W at 2.39 Å, 2 Tl at 3.18 Å
Cl ×4; neighbours 1 W at 2.39 Å, 2 Tl at 3.27 Å
O ×4; neighbours 2 W at 1.88 Å
Volume 237.2 Å³ per formula unit, formation energy -1.357 eV/atom

TmClO
Space group Pmmn (No. 59), 6 atoms in the conventional cell
Cell: a = 3.706 Å, b = 4.132 Å, c = 8.299 Å
Tm ×2; neighbours 4 O at 2.20–2.27 Å, 2 Cl at 2.63 Å
Cl ×2; neighbours 2 Tm at 2.63 Å
O ×2; neighbours 4 Tm at 2.20–2.27 Å
Volume 63.5 Å³ per formula unit, formation energy -3.389 eV/atom

TmClO
Space group R-3m (No. 166), 18 atoms in the conventional cell
Cell: a = 3.730 Å, c = 27.860 Å
Tm ×6; neighbours 4 O at 2.23–2.25 Å, 3 Cl at 2.75 Å
Cl ×6; neighbours 3 Tm at 2.75 Å
O ×6; neighbours 4 Tm at 2.23–2.25 Å
Volume 56.0 Å³ per formula unit, formation energy -3.454 eV/atom

TmCl3O12
Space group P6_3/m (No. 176), 32 atoms in the conventional cell
Cell: a = 9.075 Å, c = 5.565 Å
Tm ×2; neighbours 9 O at 2.32–2.44 Å
Cl ×6; neighbours 4 O at 1.40–1.45 Å
O ×6; neighbours 1 Cl at 1.40 Å
O ×6; neighbours 1 Cl at 1.44 Å, 1 Tm at 2.44 Å
O ×12; neighbours 1 Cl at 1.45 Å, 1 Tm at 2.32 Å
Volume 198.5 Å³ per formula unit, formation energy -0.596 eV/atom

TmClO
Space group P4/nmm (No. 129), 6 atoms in the conventional cell
Cell: a = 3.835 Å, c = 6.542 Å
Tm ×2; neighbours 4 O at 2.21 Å, 6 Cl at 3.01–3.54 Å
Cl ×2; neighbours 6 Tm at 3.01–3.54 Å
O ×2; neighbours 4 Tm at 2.21 Å
Volume 48.1 Å³ per formula unit, formation energy -3.424 eV/atom